Relaxed crystal structures (calculated, from a machine-learned potential, ±0.03 eV/atom)

### Cr6P7O24
Space group P2_1 (No. 4), 74 atoms in the conventional cell
Cell: a = 5.223 Å, b = 27.228 Å, c = 6.347 Å, β = 106.71 °
Cr ×2 at 0.3392 0.5963 0.4105
Cr ×2 at 0.6753 0.3983 0.5316
Cr ×2 at 0.2646 0.0507 0.8298
Cr ×2 at 0.3250 0.3110 0.1631
Cr ×2 at 0.6933 0.6846 0.7723
Cr ×2 at 0.2919 0.4474 0.7680
P ×2 at 0.7691 0.1097 0.1395
P ×2 at 0.1703 0.1723 0.6940
P ×2 at 0.1944 0.8937 0.9245
P ×2 at 0.1465 0.0303 0.3173
P ×2 at 0.8123 0.8270 0.3715
P ×2 at 0.8025 0.9735 0.7499
P ×2 at 0.8659 0.2454 0.3837
O ×2 at 0.2992 0.3015 0.8437
O ×2 at 0.5675 0.2434 0.2743
O ×2 at 0.8863 0.0249 0.7037
O ×2 at 0.6979 0.6914 0.0794
O ×2 at 0.0634 0.3771 0.6388
O ×2 at 0.6444 0.6728 0.4526
O ×2 at 0.0688 0.9785 0.3532
O ×2 at 0.9578 0.7365 0.7628
O ×2 at 0.7304 0.5374 0.8648
O ×2 at 0.3979 0.5949 0.0892
O ×2 at 0.3287 0.0531 0.5281
O ×2 at 0.1328 0.5598 0.7309
O ×2 at 0.0831 0.9464 0.8283
O ×2 at 0.3375 0.4725 0.0742
O ×2 at 0.9212 0.2971 0.4884
O ×2 at 0.5956 0.1321 0.2742
O ×2 at 0.0735 0.7089 0.4187
O ×2 at 0.3768 0.3269 0.4872
O ×2 at 0.3700 0.9058 0.1578
O ×2 at 0.3670 0.8776 0.7824
O ×2 at 0.9683 0.8609 0.9242
O ×2 at 0.9892 0.6388 0.8593
O ×2 at 0.0309 0.1235 0.6907
O ×2 at 0.6395 0.9479 0.5402
Volume 432.3 Å³ per formula unit, formation energy -2.393 eV/atom

---

### CrPO4
Space group Cmcm (No. 63), 24 atoms in the conventional cell
Cell: a = 5.152 Å, b = 7.737 Å, c = 6.111 Å
Cr ×4 at 0.5000 0.0000 0.5000
P ×4 at 0.0000 0.8503 0.2500
O ×8 at 0.7537 0.0293 0.7500
O ×8 at 0.0000 0.2538 0.9572
Volume 60.9 Å³ per formula unit, formation energy -2.480 eV/atom

---

### Cr4P3O12
Space group P-1 (No. 2), 38 atoms in the conventional cell
Cell: a = 7.440 Å, b = 8.074 Å, c = 9.443 Å, α = 108.50 °, β = 112.57 °, γ = 94.34 °
Cr ×2 at 0.0288 0.8057 0.4800
Cr ×2 at 0.2626 0.9093 0.9049
Cr ×2 at 0.2705 0.5414 0.9212
Cr ×2 at 0.2905 0.6085 0.2951
P ×2 at 0.0317 0.2614 0.9510
P ×2 at 0.3157 0.5612 0.6178
P ×2 at 0.3989 0.1568 0.7452
O ×2 at 0.1209 0.7386 0.9747
O ×2 at 0.1171 0.1002 0.9403
O ×2 at 0.3090 0.6708 0.7824
O ×2 at 0.1591 0.3887 0.5306
O ×2 at 0.1902 0.0654 0.5979
O ×2 at 0.0572 0.7155 0.2183
O ×2 at 0.2639 0.6774 0.5079
O ×2 at 0.4010 0.3425 0.8558
O ×2 at 0.4507 0.0374 0.8464
O ×2 at 0.1951 0.4394 0.0648
O ×2 at 0.5249 0.5350 0.6515
O ×2 at 0.5521 0.1802 0.6778
Volume 241.9 Å³ per formula unit, formation energy -2.313 eV/atom

---

### CrPO5
Space group Fdd2 (No. 43), 112 atoms in the conventional cell
Cell: a = 11.984 Å, b = 15.553 Å, c = 6.755 Å
Cr ×16 at 0.8558 0.8656 0.3982
P ×16 at 0.5004 0.7154 0.7531
O ×16 at 0.9775 0.8402 0.5697
O ×16 at 0.9951 0.5749 0.7583
O ×16 at 0.6470 0.5259 0.5207
O ×16 at 0.5183 0.8428 0.4308
O ×16 at 0.6041 0.7267 0.2319
Volume 78.7 Å³ per formula unit, formation energy -1.994 eV/atom

---

### CrPO5
Space group P2_1/c (No. 14), 56 atoms in the conventional cell
Cell: a = 12.288 Å, b = 4.918 Å, c = 12.539 Å, β = 118.80 °
Cr ×4 at 0.5697 0.7246 0.8813
Cr ×4 at 0.0658 0.7388 0.6882
P ×4 at 0.8460 0.7647 0.9134
P ×4 at 0.3411 0.7622 0.9382
O ×4 at 0.8580 0.0708 0.8850
O ×4 at 0.6387 0.0742 0.9509
O ×4 at 0.7097 0.6898 0.8560
O ×4 at 0.3633 0.4549 0.9752
O ×4 at 0.4299 0.8441 0.8907
O ×4 at 0.5014 0.4894 0.7852
O ×4 at 0.2091 0.8017 0.8384
O ×4 at 0.0944 0.2660 0.9494
O ×4 at 0.0906 0.0972 0.6420
O ×4 at 0.9765 0.9835 0.7636
Volume 83.0 Å³ per formula unit, formation energy -2.019 eV/atom

---

### CrPO10
Space group P1 (No. 1), 48 atoms in the conventional cell
Cell: a = 5.529 Å, b = 5.546 Å, c = 24.787 Å, α = 95.22 °, β = 96.11 °, γ = 91.66 °
Cr ×1 at 0.3602 0.0601 0.5238
Cr ×1 at 0.9817 0.1511 0.0216
Cr ×1 at 0.5363 0.7934 0.7550
Cr ×1 at 0.4644 0.1887 0.2544
P ×1 at 0.9286 0.5842 0.6178
P ×1 at 0.5078 0.3532 0.8875
P ×1 at 0.0348 0.4083 0.3880
P ×1 at 0.5435 0.6647 0.1151
O ×1 at 0.4844 0.3255 0.5230
O ×1 at 0.1870 0.8836 0.9960
O ×1 at 0.5995 0.8290 0.4968
O ×1 at 0.7125 0.0312 0.0200
O ×1 at 0.3241 0.9914 0.5837
O ×1 at 0.9491 0.8689 0.9201
O ×1 at 0.5526 0.0135 0.4230
O ×1 at 0.1025 0.2404 0.0818
O ×1 at 0.1175 0.0126 0.4814
O ×1 at 0.1236 0.7853 0.9459
O ×1 at 0.6550 0.8550 0.4472
O ×1 at 0.9972 0.3538 0.9791
O ×1 at 0.2854 0.9248 0.7809
O ×1 at 0.5141 0.4865 0.7427
O ×1 at 0.7624 0.1942 0.2437
O ×1 at 0.3577 0.4676 0.2774
O ×1 at 0.1405 0.1175 0.7314
O ×1 at 0.0042 0.2475 0.7519
O ×1 at 0.0057 0.7138 0.2456
O ×1 at 0.1180 0.5556 0.2267
O ×1 at 0.5922 0.9189 0.7022
O ×1 at 0.7679 0.8156 0.8016
O ×1 at 0.4764 0.0069 0.3025
O ×1 at 0.2941 0.0803 0.2014
O ×1 at 0.1107 0.6026 0.6681
O ×1 at 0.3038 0.4659 0.8528
O ×1 at 0.8831 0.5620 0.3500
O ×1 at 0.5809 0.5187 0.1637
O ×1 at 0.0380 0.4893 0.5664
O ×1 at 0.5669 0.5486 0.9351
O ×1 at 0.8921 0.4142 0.4377
O ×1 at 0.5901 0.5177 0.0625
O ×1 at 0.8265 0.8249 0.6026
O ×1 at 0.7219 0.3015 0.8551
O ×1 at 0.0517 0.1570 0.3589
O ×1 at 0.2860 0.7518 0.1025
O ×1 at 0.7242 0.4155 0.6315
O ×1 at 0.4318 0.1153 0.9076
O ×1 at 0.2919 0.5071 0.4062
O ×1 at 0.7196 0.8846 0.1301
Volume 188.0 Å³ per formula unit, formation energy -0.595 eV/atom

Relaxed crystal structures (±5 kJ/mol per atom)

### Li5Cr2P5O18
Space group P-1 (No. 2), 60 atoms in the conventional cell
Cell: a = 6.381 Å, b = 9.154 Å, c = 10.404 Å, α = 95.79 °, β = 93.30 °, γ = 91.13 °
Li ×2 at 0.9672 0.0981 0.8633; neighbours 4 O at 1.92–2.10 Å
Li ×2 at 0.1701 0.8668 0.6482; neighbours 4 O at 1.89–2.10 Å
Li ×2 at 0.8793 0.7868 0.3459; neighbours 5 O at 1.94–2.22 Å
Li ×2 at 0.4474 0.7259 0.4202; neighbours 6 O at 1.93–2.47 Å
Li ×2 at 0.3413 0.3677 0.8582; neighbours 5 O at 1.98–2.21 Å
Cr ×2 at 0.3378 0.7657 0.9503; neighbours 6 O at 1.97–2.08 Å
Cr ×2 at 0.7688 0.6434 0.5978; neighbours 6 O at 1.89–2.08 Å
P ×2 at 0.2830 0.5809 0.6543; neighbours 4 O at 1.53 Å
P ×2 at 0.1731 0.5842 0.1795; neighbours 4 O at 1.50–1.59 Å
P ×2 at 0.8377 0.7259 0.8974; neighbours 4 O at 1.49–1.58 Å
P ×2 at 0.7780 0.9864 0.5970; neighbours 4 O at 1.49–1.57 Å
P ×2 at 0.4795 0.0435 0.7998; neighbours 4 O at 1.50–1.56 Å
O ×2 at 0.0049 0.3119 0.8100; neighbours 1 P at 1.50 Å, 3 Li at 1.97–2.21 Å
O ×2 at 0.5817 0.9672 0.6786; neighbours 2 P at 1.56 Å
O ×2 at 0.3454 0.9225 0.0946; neighbours 1 P at 1.53 Å, 1 Cr at 1.97 Å, 1 Li at 2.08 Å
O ×2 at 0.0276 0.9830 0.3136; neighbours 1 P at 1.51 Å, 3 Li at 1.91–2.08 Å
O ×2 at 0.6709 0.0788 0.1701; neighbours 1 P at 1.53 Å, 1 Cr at 1.99 Å, 1 Li at 2.10 Å
O ×2 at 0.7341 0.1106 0.5173; neighbours 1 P at 1.49 Å, 2 Li at 1.89–1.99 Å
O ×2 at 0.3760 0.1766 0.7552; neighbours 1 P at 1.50 Å, 3 Li at 1.94–2.43 Å
O ×2 at 0.2175 0.1655 0.4805; neighbours 1 P at 1.54 Å, 2 Li at 1.95–2.47 Å, 1 Cr at 2.01 Å
O ×2 at 0.9719 0.1842 0.0435; neighbours 1 P at 1.52 Å, 1 Li at 1.96 Å, 1 Cr at 2.04 Å
O ×2 at 0.2237 0.2459 0.2380; neighbours 1 P at 1.49 Å, 1 Cr at 1.89 Å
O ×2 at 0.6600 0.3710 0.9097; neighbours 1 P at 1.53 Å, 1 Cr at 2.01 Å, 1 Li at 2.07 Å
O ×2 at 0.3508 0.2588 0.0199; neighbours 1 P at 1.52 Å, 1 Cr at 2.01 Å, 1 Li at 2.04 Å
O ×2 at 0.9186 0.3407 0.3823; neighbours 1 P at 1.53 Å, 1 Li at 1.96 Å, 1 Cr at 1.99 Å
O ×2 at 0.2603 0.4192 0.5969; neighbours 1 P at 1.54 Å, 1 Cr at 2.04 Å, 2 Li at 2.22–2.32 Å
O ×2 at 0.7351 0.4521 0.6882; neighbours 1 P at 1.54 Å, 1 Cr at 2.08 Å, 1 Li at 2.16 Å
O ×2 at 0.6753 0.4059 0.1972; neighbours 1 P at 1.54 Å, 1 Cr at 2.08 Å, 1 Li at 2.21 Å
O ×2 at 0.0774 0.4352 0.1051; neighbours 2 P at 1.58 Å
O ×2 at 0.4619 0.6538 0.5889; neighbours 1 P at 1.54 Å, 1 Li at 1.93 Å, 1 Cr at 1.96 Å
Volume 301.7 Å³ per formula unit, formation energy -7448 kJ/mol

### Ho3TaO7
Space group Cmme (No. 67), 44 atoms in the conventional cell
Cell: a = 7.341 Å, b = 14.348 Å, c = 5.293 Å
Ho ×4 at 0.7500 0.2500 0.5000; neighbours 6 O at 2.25 Å
Ho ×8 at 0.5000 0.3805 0.9746; neighbours 7 O at 2.08–2.51 Å
Ta ×4 at 0.2500 0.0000 0.5000; neighbours 8 O at 2.13–2.16 Å
O ×4 at 0.5000 0.2500 0.7461; neighbours 4 Ho at 2.23–2.25 Å
O ×16 at 0.7202 0.3804 0.2643; neighbours 1 Ta at 2.13 Å, 3 Ho at 2.23–2.41 Å
O ×8 at 0.5000 0.0118 0.7129; neighbours 2 Ho at 2.08–2.51 Å, 2 Ta at 2.16 Å
Volume 139.4 Å³ per formula unit, formation energy -3700 kJ/mol

### La3Ni2Ga2
Space group Pbcm (No. 57), 28 atoms in the conventional cell
Cell: a = 5.734 Å, b = 8.287 Å, c = 13.126 Å
La ×4 at 0.8402 0.7455 0.2500; neighbours 5 Ga at 3.05–3.28 Å, 4 Ni at 3.19 Å, 8 La at 3.68–4.53 Å
La ×8 at 0.6517 0.1051 0.9032; neighbours 4 Ni at 2.84–3.31 Å, 5 Ga at 3.18–3.41 Å, 9 La at 3.50–5.05 Å
Ga ×4 at 0.3272 0.5980 0.2500; neighbours 2 Ni at 2.53 Å, 7 La at 3.05–3.21 Å
Ga ×4 at 0.1430 0.2500 0.5000; neighbours 4 Ni at 2.60 Å, 8 La at 3.28–3.41 Å
Ni ×8 at 0.8884 0.4696 0.9128; neighbours 3 Ga at 2.53–2.60 Å, 1 Ni at 2.67 Å, 6 La at 2.84–3.31 Å
Volume 155.9 Å³ per formula unit, formation energy -358 kJ/mol

### K2Li3GaO4
Space group P2_1/c (No. 14), 40 atoms in the conventional cell
Cell: a = 5.495 Å, b = 8.716 Å, c = 10.859 Å, β = 111.37 °
K ×4 at 0.7986 0.9928 0.6391; neighbours 8 O at 2.72–3.34 Å
K ×4 at 0.7802 0.7255 0.8924; neighbours 8 O at 2.69–3.45 Å
Li ×4 at 0.8828 0.2616 0.2986; neighbours 4 O at 1.92–2.07 Å
Li ×4 at 0.5929 0.0368 0.2038; neighbours 4 O at 1.93–2.27 Å
Li ×4 at 0.1261 0.4906 0.4292; neighbours 4 O at 1.90–2.05 Å
Ga ×4 at 0.6024 0.2887 0.4367; neighbours 4 O at 1.85–1.88 Å
O ×4 at 0.2473 0.3216 0.3576; neighbours 1 Ga at 1.85 Å, 3 Li at 1.90–2.27 Å, 4 K at 2.69–3.17 Å
O ×4 at 0.7325 0.1899 0.1192; neighbours 1 Ga at 1.85 Å, 3 Li at 1.92–2.05 Å, 4 K at 2.79–3.34 Å
O ×4 at 0.7188 0.1080 0.3861; neighbours 1 Ga at 1.86 Å, 2 Li at 1.95–2.03 Å, 5 K at 2.80–3.10 Å
O ×4 at 0.7574 0.0506 0.8766; neighbours 1 Ga at 1.88 Å, 4 Li at 1.93–2.07 Å, 3 K at 2.72–3.45 Å
Volume 121.1 Å³ per formula unit, formation energy -1985 kJ/mol

### KH2F3
Space group Cc (No. 9), 48 atoms in the conventional cell
Cell: a = 9.792 Å, b = 14.188 Å, c = 6.981 Å, β = 133.52 °
K ×4 at 0.5531 0.6726 0.9703; neighbours 6 F at 2.55–2.72 Å
K ×4 at 0.1451 0.5825 0.0138; neighbours 7 F at 2.56–3.05 Å
H ×4 at 0.8174 0.7507 0.8968; neighbours 1 F at 1.01 Å
H ×4 at 0.3222 0.7639 0.0935; neighbours 1 F at 1.02 Å
H ×4 at 0.4935 0.4927 0.1175; neighbours 1 F at 1.03 Å
H ×4 at 0.8065 0.4993 0.9307; neighbours 1 F at 0.99 Å
F ×4 at 0.7657 0.7882 0.9575; neighbours 1 H at 1.01 Å, 3 K at 2.68–3.05 Å
F ×4 at 0.2724 0.7354 0.9207; neighbours 1 H at 1.02 Å, 3 K at 2.63–2.79 Å
F ×4 at 0.3704 0.5222 0.9475; neighbours 1 H at 1.03 Å, 3 K at 2.65–2.72 Å
F ×4 at 0.9256 0.4680 0.0072; neighbours 1 H at 0.99 Å, 2 K at 2.67 Å
F ×4 at 0.8867 0.7062 0.8154; neighbours 1 K at 2.56 Å
F ×4 at 0.6436 0.4598 0.3279; neighbours 1 K at 2.55 Å
Volume 87.9 Å³ per formula unit, formation energy -1268 kJ/mol

### Nb3Mo3Al2
Space group R32 (No. 155), 24 atoms in the conventional cell
Cell: a = 7.147 Å, c = 8.736 Å
Nb ×9 at 0.7478 0.0000 0.5000; neighbours 6 Mo at 2.53–3.09 Å, 4 Al at 2.81–2.85 Å, 4 Nb at 3.08–3.12 Å
Al ×6 at 0.0000 0.0000 0.7525; neighbours 6 Mo at 2.81–2.83 Å, 6 Nb at 2.81–2.85 Å
Mo ×9 at 0.5839 0.6667 0.6667; neighbours 6 Nb at 2.53–3.09 Å, 4 Al at 2.81–2.83 Å, 4 Mo at 3.09–3.10 Å
Volume 128.8 Å³ per formula unit, formation energy -170 kJ/mol

### K4ZrC5O15F2
Space group P-1 (No. 2), 54 atoms in the conventional cell
Cell: a = 8.837 Å, b = 10.460 Å, c = 10.485 Å, α = 70.14 °, β = 89.26 °, γ = 86.29 °
K ×2 at 0.7033 0.2187 0.9048; neighbours 2 F at 2.45–2.76 Å, 6 O at 2.67–3.30 Å
K ×2 at 0.7092 0.8999 0.2283; neighbours 2 F at 2.46–2.76 Å, 4 O at 2.66–2.91 Å
K ×2 at 0.7481 0.2450 0.2542; neighbours 1 F at 2.54 Å, 7 O at 2.67–3.46 Å
K ×2 at 0.6087 0.6295 0.6435; neighbours 6 O at 2.59–3.41 Å
Zr ×2 at 0.6798 0.8640 0.8690; neighbours 2 F at 1.97–2.04 Å, 6 O at 2.16–2.31 Å
C ×2 at 0.6731 0.5503 0.9857; neighbours 2 O at 1.23–1.27 Å, 1 C at 1.55 Å
C ×2 at 0.6875 0.9741 0.5589; neighbours 2 O at 1.23–1.28 Å, 1 C at 1.55 Å
C ×2 at 0.6362 0.5936 0.1107; neighbours 2 O at 1.24–1.27 Å, 1 C at 1.55 Å
C ×2 at 0.6270 0.0999 0.5956; neighbours 2 O at 1.24–1.27 Å, 1 C at 1.55 Å
C ×2 at 0.9705 0.8917 0.8812; neighbours 3 O at 1.24–1.31 Å
O ×2 at 0.6845 0.6495 0.8751; neighbours 1 C at 1.27 Å, 1 Zr at 2.22 Å, 1 K at 2.61 Å
O ×2 at 0.6995 0.8626 0.6598; neighbours 1 C at 1.28 Å, 1 Zr at 2.20 Å, 1 K at 2.68 Å
O ×2 at 0.6245 0.7213 0.0846; neighbours 1 C at 1.27 Å, 1 Zr at 2.31 Å, 2 K at 2.91–2.93 Å
O ×2 at 0.5985 0.0746 0.7200; neighbours 1 C at 1.27 Å, 1 Zr at 2.30 Å, 2 K at 2.78–3.02 Å
O ×2 at 0.9012 0.7856 0.9578; neighbours 1 C at 1.31 Å, 1 Zr at 2.16 Å
O ×2 at 0.8786 0.9857 0.8005; neighbours 1 C at 1.30 Å, 1 Zr at 2.20 Å, 1 K at 3.29 Å
O ×2 at 0.6858 0.4289 0.9976; neighbours 1 C at 1.23 Å, 2 K at 2.69–2.76 Å
O ×2 at 0.7146 0.9859 0.4404; neighbours 1 C at 1.23 Å, 2 K at 2.67–2.78 Å
O ×2 at 0.6182 0.5052 0.2228; neighbours 1 C at 1.24 Å, 2 K at 2.63–2.80 Å
O ×2 at 0.6076 0.2117 0.5040; neighbours 1 C at 1.24 Å, 2 K at 2.59–2.81 Å
O ×2 at 0.1104 0.8990 0.8842; neighbours 1 C at 1.24 Å, 3 K at 2.66 Å
O ×2 at 0.8830 0.3781 0.4875; neighbours 1 O at 1.20 Å, 1 K at 3.46 Å
O ×2 at 0.7929 0.4612 0.5063; neighbours 1 O at 1.20 Å, 1 K at 3.02 Å
O ×2 at 0.0077 0.5115 0.8427; neighbours 1 O at 1.20 Å, 1 K at 3.33 Å
O ×2 at 0.0567 0.5429 0.2236; neighbours 1 O at 1.20 Å, 2 K at 3.30–3.41 Å
F ×2 at 0.6492 0.9779 0.9842; neighbours 1 Zr at 1.97 Å, 2 K at 2.45 Å
F ×2 at 0.4523 0.8510 0.8535; neighbours 1 Zr at 2.04 Å, 3 K at 2.54–2.76 Å
Volume 454.8 Å³ per formula unit, formation energy -4643 kJ/mol

### KBiF6
Space group P4_2/mcm (No. 132), 16 atoms in the conventional cell
Cell: a = 5.338 Å, c = 9.561 Å
K ×2 at 0.0000 0.0000 0.2500; neighbours 8 F at 2.57–2.99 Å
Bi ×2 at 0.5000 0.5000 0.0000; neighbours 6 F at 1.97 Å
F ×4 at 0.2369 0.7631 0.0000; neighbours 1 Bi at 1.99 Å, 2 K at 2.99 Å
F ×8 at 0.6872 0.6872 0.1438; neighbours 1 Bi at 1.97 Å, 1 K at 2.57 Å
Volume 136.2 Å³ per formula unit, formation energy -1726 kJ/mol